Crystal structure (computed, from a machine-learned potential, ±1.2 kcal/mol per atom)

PrP2
Space group P2_1/c (No. 14), 12 atoms in the conventional cell
Cell: a = 4.021 Å, b = 6.506 Å, c = 10.068 Å, β = 105.88 °
Pr ×4 at 0.4192 0.8173 0.6404; neighbours 10 P at 2.90–3.82 Å, 6 Pr at 3.88–4.45 Å
P ×4 at 0.9637 0.1599 0.6647; neighbours 1 P at 2.22 Å, 5 Pr at 2.90–3.09 Å
P ×4 at 0.8015 0.8788 0.9528; neighbours 2 P at 2.22–2.26 Å, 5 Pr at 2.97–3.82 Å
Volume 63.3 Å³ per formula unit, formation energy -83 kcal/mol